Crystal structures (computed, from a machine-learned potential, ±0.05 eV per atom)

Er3Mn3Ga2Si
Space group P-62m (No. 189), 9 atoms in the conventional cell
Cell: a = 7.054 Å, c = 4.044 Å
Er ×3 at 0.0000 0.4123 0.5000; neighbours 1 Si at 2.91 Å, 4 Ga at 2.94 Å, 6 Mn at 3.21–3.24 Å, 6 Er at 3.69–4.04 Å
Mn ×3 at 0.7653 0.0000 0.0000; neighbours 2 Si at 2.61 Å, 2 Ga at 2.77 Å, 2 Mn at 2.87 Å, 6 Er at 3.21–3.24 Å
Ga ×2 at 0.3333 0.6667 0.0000; neighbours 3 Mn at 2.77 Å, 6 Er at 2.94 Å
Si ×1 at 0.0000 0.0000 0.5000; neighbours 6 Mn at 2.61 Å, 3 Er at 2.91 Å
Volume 174.2 Å³ per formula unit, formation energy -4.47 eV per formula unit
Same arrangement of atoms: Ho3Mn3Ga2Si, Er3NiAl3Ge2, Dy3Mn3Ga2Si, Lu3Mn3Ga2Si

Mn3Al2Ge3O12
Space group Ia-3d (No. 230), 160 atoms in the conventional cell
Cell: a = 11.837 Å
Mn ×24 at 0.6250 0.5000 0.7500; neighbours 8 O at 2.26–2.41 Å
Al ×16 at 0.5000 0.5000 0.5000; neighbours 6 O at 1.90 Å
Ge ×24 at 0.8750 0.5000 0.7500; neighbours 4 O at 1.75 Å
O ×96 at 0.6008 0.6997 0.7796; neighbours 1 Ge at 1.75 Å, 1 Al at 1.90 Å, 2 Mn at 2.26–2.41 Å
Volume 207.3 Å³ per formula unit, formation energy -49.04 eV per formula unit
Same arrangement of atoms: Li3Eu3Te2O12, Na3Cr2As3O12, Ca3Cr2Ge3O12, Y3In2Ga3O12


Crystal structure (±0.05 eV/atom)

TbV4Fe8
Space group I4/mmm (No. 139), 26 atoms in the conventional cell
Cell: a = 8.482 Å, c = 4.764 Å
Tb ×2 at 0.0000 0.0000 0.0000; neighbours 4 V at 3.03 Å, 16 Fe at 3.05–3.23 Å, 2 Tb at 4.76 Å
V ×8 at 0.0000 0.3573 0.0000; neighbours 5 V at 2.42–2.93 Å, 8 Fe at 2.60–2.64 Å, 1 Tb at 3.03 Å
Fe ×8 at 0.7500 0.7500 0.2500; neighbours 6 Fe at 2.38–2.44 Å, 4 V at 2.60 Å, 2 Tb at 3.23 Å
Fe ×8 at 0.0000 0.7759 0.5000; neighbours 6 Fe at 2.44–2.69 Å, 4 V at 2.63 Å, 2 Tb at 3.05 Å
Volume 171.4 Å³ per formula unit, formation energy -0.049 eV/atom